Crystal structures (computed, from a machine-learned potential, ±0.05 eV per atom)

### SrMg6La
Space group P4/mmm (No. 123), 8 atoms in the conventional cell
Cell: a = 6.888 Å, c = 4.850 Å
Sr ×1 at 0.5000 0.5000 0.5000
La ×1 at 0.0000 0.0000 0.5000
Mg ×2 at 0.5000 0.0000 0.5000
Mg ×4 at 0.2419 0.2419 0.0000
Volume 230.1 Å³ per formula unit, formation energy -0.19 eV per formula unit
Same arrangement of atoms: SrMg6Y

### BBr
Space group R32 (No. 155), 108 atoms in the conventional cell
Cell: a = 12.934 Å, c = 17.527 Å
B ×18 at 0.7596 0.3782 0.6189
B ×18 at 0.7412 0.4776 0.5602
B ×18 at 0.7601 0.3786 0.5021
Br ×18 at 0.8276 0.6443 0.5586
Br ×18 at 0.1259 0.5595 0.3002
Br ×18 at 0.8763 0.4350 0.4230
Volume 47.0 Å³ per formula unit, formation energy -0.68 eV per formula unit

### MgCo6O9F3
Space group P1 (No. 1), 19 atoms in the conventional cell
Cell: a = 5.490 Å, b = 5.678 Å, c = 6.694 Å, α = 74.03 °, β = 74.36 °, γ = 83.10 °
Mg ×1 at 0.3287 0.8242 0.6566
Co ×1 at 0.7032 0.6544 0.8391
Co ×1 at 0.7429 0.6120 0.3250
Co ×1 at 0.3650 0.3042 0.6674
Co ×1 at 0.3375 0.3394 0.1628
Co ×1 at 0.9361 0.0578 0.4895
Co ×1 at 0.9219 0.0813 0.0017
O ×1 at 0.5951 0.5536 0.6274
O ×1 at 0.8785 0.9133 0.3007
O ×1 at 0.2365 0.2325 0.9604
O ×1 at 0.4537 0.4261 0.3697
O ×1 at 0.7787 0.7696 0.0360
O ×1 at 0.0863 0.1055 0.6992
O ×1 at 0.9970 0.3729 0.3123
O ×1 at 0.6248 0.0028 0.6727
O ×1 at 0.6798 0.3269 0.0057
F ×1 at 0.3249 0.9829 0.3573
F ×1 at 0.0638 0.6259 0.6686
F ×1 at 0.3207 0.6899 0.9679
Volume 193.0 Å³ per formula unit, formation energy -27.69 eV per formula unit

### Mg14NiCO16
Space group Pmm2 (No. 25), 32 atoms in the conventional cell
Cell: a = 8.486 Å, b = 8.502 Å, c = 4.134 Å
Mg ×1 at 0.0000 0.0000 0.0019
Mg ×1 at 0.5000 0.0000 0.0029
Mg ×2 at 0.2359 0.5000 0.5047
Mg ×2 at 0.2482 0.0000 0.5019
Mg ×2 at 0.0000 0.7502 0.5017
Mg ×2 at 0.5000 0.7632 0.5051
Mg ×4 at 0.2526 0.7466 0.0014
Ni ×1 at 0.0000 0.5000 0.0023
C ×1 at 0.5000 0.5000 0.0698
O ×2 at 0.0000 0.7529 0.0019
O ×2 at 0.5000 0.7649 0.0017
O ×4 at 0.2537 0.7454 0.5019
O ×1 at 0.0000 0.5000 0.5021
O ×1 at 0.5000 0.5000 0.3628
O ×1 at 0.0000 0.0000 0.5019
O ×1 at 0.5000 0.0000 0.5025
O ×2 at 0.2367 0.5000 0.0013
O ×2 at 0.2475 0.0000 0.0020
Volume 298.3 Å³ per formula unit, formation energy -87.69 eV per formula unit

### Na3AlTe3
Space group P2_1/c (No. 14), 28 atoms in the conventional cell
Cell: a = 7.977 Å, b = 7.681 Å, c = 16.024 Å, β = 119.44 °
Na ×4 at 0.5537 0.0220 0.7782
Na ×4 at 0.7774 0.0012 0.6052
Na ×4 at 0.1837 0.9997 0.8993
Al ×4 at 0.8346 0.6418 0.9179
Te ×4 at 0.1571 0.7957 0.5752
Te ×4 at 0.1561 0.2435 0.7322
Te ×4 at 0.5421 0.7595 0.9255
Volume 213.7 Å³ per formula unit, formation energy -6.79 eV per formula unit

### LiEuYO2
Space group Cm (No. 8), 10 atoms in the conventional cell
Cell: a = 6.056 Å, b = 3.498 Å, c = 9.063 Å, β = 103.06 °
Li ×2 at 0.4630 0.0000 0.7571
Eu ×2 at 0.7416 0.5000 0.1009
Y ×2 at 0.0232 0.0000 0.4414
O ×2 at 0.3929 0.0000 0.5490
O ×2 at 0.1411 0.5000 0.2974
Volume 93.5 Å³ per formula unit, formation energy -12.45 eV per formula unit